Relaxed crystal structures (calculated, from a machine-learned potential, ±0.7 kcal/mol per atom)

CoReO4
Space group Cmmm (No. 65), 12 atoms in the conventional cell
Cell: a = 6.244 Å, b = 6.511 Å, c = 2.856 Å
Co ×2 at 0.0000 0.0000 0.0000
Re ×2 at 0.5000 0.0000 0.5000
O ×4 at 0.5000 0.7909 0.0000
O ×4 at 0.2010 0.0000 0.5000
Volume 58.1 Å³ per formula unit, formation energy -199 kcal/mol

CoRe2O12
Space group P1 (No. 1), 15 atoms in the conventional cell
Cell: a = 5.361 Å, b = 6.966 Å, c = 7.636 Å, α = 63.96 °, β = 71.82 °, γ = 86.65 °
Co ×1 at 0.9683 0.4088 0.0563
Re ×1 at 0.3425 0.3381 0.3576
Re ×1 at 0.7557 0.6668 0.6489
O ×1 at 0.3430 0.6073 0.2717
O ×1 at 0.7350 0.5283 0.5149
O ×1 at 0.2041 0.4016 0.8623
O ×1 at 0.0070 0.6421 0.0512
O ×1 at 0.1882 0.2179 0.6151
O ×1 at 0.0526 0.8154 0.5329
O ×1 at 0.1674 0.2598 0.2320
O ×1 at 0.7217 0.4802 0.9177
O ×1 at 0.7084 0.0053 0.0630
O ×1 at 0.6236 0.0259 0.9274
O ×1 at 0.6709 0.2676 0.3032
O ×1 at 0.5116 0.8351 0.6458
Volume 242.4 Å³ per formula unit, formation energy -301 kcal/mol

CoRhO3
Space group I4mm (No. 107), 10 atoms in the conventional cell
Cell: a = 3.874 Å, c = 9.556 Å
Co ×2 at 0.0000 0.0000 0.8808
Rh ×2 at 0.5000 0.5000 0.0062
O ×4 at 0.5000 0.0000 0.9560
O ×2 at 0.5000 0.5000 0.2015
Volume 71.7 Å³ per formula unit, formation energy -69 kcal/mol

CoRh2O6
Space group P-1 (No. 2), 9 atoms in the conventional cell
Cell: a = 4.962 Å, b = 4.966 Å, c = 5.093 Å, α = 61.67 °, β = 63.77 °, γ = 63.64 °
Co ×1 at 0.0000 0.0000 0.0000
Rh ×2 at 0.6546 0.6546 0.9991
O ×2 at 0.0620 0.7522 0.7856
O ×2 at 0.3886 0.0792 0.7836
O ×2 at 0.7717 0.3882 0.7518
Volume 94.6 Å³ per formula unit, formation energy -147 kcal/mol